Crystal structure (computed, ±5 kJ/mol per atom)

### CaEuSi4
Space group I-4m2 (No. 119), 12 atoms in the conventional cell
Cell: a = 4.260 Å, c = 13.561 Å
Ca ×2 at 0.0000 0.5000 0.7500
Eu ×2 at 0.5000 0.5000 0.5000
Si ×4 at 0.5000 0.0000 0.6657
Si ×4 at 0.0000 0.0000 0.5847
Volume 123.1 Å³ per formula unit, formation energy −234 kJ/mol

Crystal structures (±0.05 eV per atom)

### InPb
Space group R-3m (No. 166), 6 atoms in the conventional cell
Cell: a = 3.403 Å, c = 16.634 Å
In ×3 at 0.0000 0.0000 0.0000
Pb ×3 at 0.6667 0.3333 0.8333
Volume 55.6 Å³ per formula unit, formation energy 0.03 eV per formula unit

### Mn3O5F
Space group P2_1 (No. 4), 18 atoms in the conventional cell
Cell: a = 5.362 Å, b = 4.447 Å, c = 7.288 Å, β = 93.50 °
Mn ×2 at 0.4276 0.9799 0.1629
Mn ×2 at 0.0859 0.0137 0.8357
Mn ×2 at 0.7498 0.0068 0.4875
O ×2 at 0.9596 0.6952 0.4014
O ×2 at 0.6145 0.7071 0.0538
O ×2 at 0.2831 0.6879 0.7336
O ×2 at 0.1275 0.8171 0.0680
O ×2 at 0.4605 0.7952 0.3961
F ×2 at 0.7694 0.7969 0.7232
Volume 86.7 Å³ per formula unit, formation energy -17.66 eV per formula unit

### C3N4
Space group P-6m2 (No. 187), 28 atoms in the conventional cell
Cell: a = 7.078 Å, c = 6.392 Å
C ×3 at 0.4287 0.2143 0.5000
C ×3 at 0.1123 0.2246 0.5000
C ×3 at 0.4454 0.8909 0.0000
C ×3 at 0.1199 0.8801 0.0000
N ×1 at 0.6667 0.3333 0.5000
N ×6 at 0.0022 0.6718 0.5000
N ×1 at 0.0000 0.0000 0.5000
N ×6 at 0.3357 0.9970 0.0000
N ×1 at 0.3333 0.6667 0.0000
N ×1 at 0.0000 0.0000 0.0000
Volume 69.3 Å³ per formula unit, formation energy 2.99 eV per formula unit